Crystal structures (calculated, from a machine-learned potential, ±3 kJ/mol per atom)

### Sb5IO7
Space group Pc (No. 7), 52 atoms in the conventional cell
Cell: a = 7.199 Å, b = 11.292 Å, c = 14.032 Å, β = 104.93 °
Sb ×2; neighbours 3 O at 1.95–1.97 Å
Sb ×2; neighbours 3 O at 1.96–2.08 Å
Sb ×2; neighbours 3 O at 1.93–1.99 Å
Sb ×2; neighbours 2 O at 1.92–1.98 Å, 1 I at 2.96 Å
Sb ×2; neighbours 2 O at 1.92 Å, 1 I at 2.87 Å
Sb ×2; neighbours 3 O at 1.94–1.97 Å
Sb ×2; neighbours 3 O at 1.96–2.00 Å
Sb ×2; neighbours 3 O at 1.95–2.00 Å
Sb ×2; neighbours 3 O at 1.95–2.05 Å
Sb ×2; neighbours 3 O at 1.95–1.99 Å
I ×2; neighbours 1 Sb at 2.96 Å
I ×2; neighbours 1 Sb at 2.87 Å
O ×2; neighbours 2 Sb at 1.99 Å
O ×2; neighbours 2 Sb at 1.97 Å
O ×2; neighbours 2 Sb at 1.96–2.00 Å
O ×2; neighbours 2 Sb at 2.00–2.05 Å
O ×2; neighbours 2 Sb at 1.95–1.96 Å
O ×2; neighbours 2 Sb at 1.96–1.98 Å
O ×2; neighbours 2 Sb at 1.92–1.97 Å
O ×2; neighbours 2 Sb at 1.93–1.95 Å
O ×2; neighbours 2 Sb at 1.95–1.97 Å
O ×2; neighbours 2 Sb at 1.94 Å
O ×2; neighbours 2 Sb at 1.96 Å
O ×2; neighbours 2 Sb at 1.93–1.96 Å
O ×2; neighbours 2 Sb at 1.98–2.02 Å
O ×2; neighbours 2 Sb at 1.92–2.08 Å
Volume 275.6 Å³ per formula unit, formation energy -1573 kJ/mol

### Sb5IO7
Space group P2_1/c (No. 14), 52 atoms in the conventional cell
Cell: a = 6.738 Å, b = 12.603 Å, c = 13.224 Å, β = 119.67 °
Sb ×4; neighbours 3 O at 1.96–2.01 Å
Sb ×4; neighbours 3 O at 1.95–2.03 Å
Sb ×4; neighbours 3 O at 1.96–2.07 Å
Sb ×4; neighbours 3 O at 1.95–2.07 Å
Sb ×4; neighbours 3 O at 1.97–2.01 Å
I ×4
O ×4; neighbours 2 Sb at 1.97–2.01 Å
O ×4; neighbours 2 Sb at 1.95 Å
O ×4; neighbours 2 Sb at 1.99 Å
O ×4; neighbours 3 Sb at 2.03–2.07 Å
O ×4; neighbours 2 Sb at 1.97–2.01 Å
O ×4; neighbours 2 Sb at 1.95–1.97 Å
O ×4; neighbours 2 Sb at 1.96–1.97 Å
Volume 243.9 Å³ per formula unit, formation energy -1717 kJ/mol